Lowest-energy products of mixtures of solids, 0 K (computed)

BiBr3 + InBr3: no products of lower energy found

PbF2 + SmF3: no products of lower energy found

LiCl + Sm: no products of lower energy found

SbCl3 + La → Sb + LaCl3
Formation energies (kJ/mol): SbCl3 -391; La 0; Sb 0; LaCl3 -1076.
ΔE = 1×(0) + 1×(-1076) − 1×(-391) − 1×(0) = -685 ± 10 kJ/mol

Dy2Te3 + 3 GeTe → 3 Ge + 2 DyTe3
Formation energies (kJ/mol): Dy2Te3 -797; GeTe -13; Ge 0; DyTe3 -423.
ΔE = 3×(0) + 2×(-423) − 1×(-797) − 3×(-13) = -10 ± 40 kJ/mol

CF4 + HgF2: no products of lower energy found

ScI3 + Ti: no products of lower energy found

HfI4 + PrI3: no products of lower energy found

RuSe2 + Os: no products of lower energy found

NdN + LaN: no products of lower energy found

---

2 BiBr3 + 3 Mn = 2 Bi + 3 MnBr2   −6.51 ± 0.2 eV
3 PbCl2 + 2 La = 3 Pb + 2 LaCl3   −11.14 ± 0.2 eV
3 SmBr3 + La = LaBr3 + 3 SmBr2   −3.81 ± 0.3 eV

---

Crystal structures (±0.03 eV per atom)

### InBi2Se4Br
Space group C2/m (No. 12), 32 atoms in the conventional cell
Cell: a = 20.801 Å, b = 4.082 Å, c = 11.896 Å, β = 118.52 °
In ×4 at 0.3368 0.5000 0.0639
Bi ×4 at 0.2019 0.0000 0.5985
Bi ×4 at 0.4523 0.0000 0.7313
Se ×4 at 0.4595 0.5000 0.2823
Se ×4 at 0.6772 0.5000 0.3534
Se ×4 at 0.2151 0.5000 0.8468
Se ×4 at 0.0944 0.5000 0.5241
Br ×4 at 0.3950 0.0000 0.9661
Volume 221.9 Å³ per formula unit, formation energy −4.02 eV per formula unit

### Bi34Ir3Br37
Space group P1 (No. 1), 74 atoms in the conventional cell
Cell: a = 12.966 Å, b = 12.981 Å, c = 16.141 Å, α = 90.02 °, β = 90.14 °, γ = 119.95 °
Bi: neighbours 0 to 5 Br at 2.85–3.59 Å, 0 to 1 Ir at 2.69 Å
Ir: neighbours 6 Bi at 2.69 Å
Br: neighbours 2 to 4 Bi at 2.85–3.59 Å
Volume 2353.8 Å³ per formula unit, formation energy −34.62 eV per formula unit

### K2LiBiBr6
Space group Fm-3m (No. 225), 40 atoms in the conventional cell
Cell: a = 10.892 Å
K ×8 at 0.7500 0.2500 0.7500
Li ×4 at 0.5000 0.0000 0.5000
Bi ×4 at 0.0000 0.0000 0.5000
Br ×24 at 0.7575 0.0000 0.0000
Volume 323.0 Å³ per formula unit, formation energy −13.86 eV per formula unit
Same arrangement of atoms: Cs2ScAuCl6, K2AuAsCl6, K2TlAuF6, K2NaAsBr6

### K2BiBr5O2
Space group P2_12_12_1 (No. 19), 80 atoms in the conventional cell
Cell: a = 8.915 Å, b = 13.020 Å, c = 19.044 Å
K ×4 at 0.7191 0.8922 0.0091
K ×4 at 0.6100 0.1700 0.0006
K ×4 at 0.9125 0.8258 0.7154
K ×4 at 0.6015 0.1979 0.7645
Bi ×4 at 0.6596 0.5045 0.8826
Bi ×4 at 0.8208 0.4935 0.6441
Br ×4 at 0.3194 0.4874 0.8367
Br ×4 at 0.1738 0.5257 0.6567
Br ×4 at 0.9180 0.5654 0.7700
Br ×4 at 0.5656 0.4483 0.7179
Br ×4 at 0.4915 0.7408 0.9133
Br ×4 at 0.9875 0.2663 0.6125
Br ×4 at 0.8112 0.3034 0.8886
Br ×4 at 0.6783 0.6948 0.6199
Br ×4 at 0.5035 0.4415 0.9960
Br ×4 at 0.8409 0.5947 0.9860
O ×4 at 0.6945 0.0259 0.9131
O ×4 at 0.8282 0.9616 0.6032
O ×4 at 0.4111 0.1608 0.6505
O ×4 at 0.1209 0.8350 0.8208
Volume 276.3 Å³ per formula unit, formation energy −9.29 eV per formula unit